Relaxed crystal structures (calculated, from a machine-learned potential, ±0.05 eV per atom)

Na6Ca4Ga4SiS11O48
Space group P1 (No. 1), 222 atoms in the conventional cell
Cell: a = 8.595 Å, b = 14.846 Å, c = 22.133 Å, α = 89.91 °, β = 89.18 °, γ = 89.85 °
Na: neighbours 5 to 8 O at 2.17–3.04 Å
Ca: neighbours 6 to 8 O at 2.14–3.13 Å
Ga: neighbours 5 to 6 O at 1.78–2.19 Å
Si: neighbours 4 O at 1.58–1.66 Å
S: neighbours 4 O at 1.43–1.53 Å
O: neighbours 0 to 1 S at 1.43–1.53 Å, 0 to 1 Ga at 1.78–2.19 Å, 0 to 2 Ca at 2.14–3.13 Å, 0 to 3 Na at 2.17–3.04 Å, 0 to 1 Si at 1.58–1.66 Å
Volume 941.3 Å³ per formula unit, formation energy -157.03 eV per formula unit

---

NaMn8O16
Space group P2_1/m (No. 11), 50 atoms in the conventional cell
Cell: a = 5.755 Å, b = 11.461 Å, c = 8.256 Å, β = 91.69 °
Na ×2 at 0.2688 0.7500 0.8735
Mn ×2 at 0.9986 0.7500 0.4926
Mn ×2 at 0.5053 0.7500 0.4920
Mn ×4 at 0.7551 0.3771 0.7427
Mn ×4 at 0.7574 0.8789 0.7391
Mn ×2 at 0.5000 0.0000 0.0000
Mn ×2 at 0.0000 0.5000 0.0000
O ×4 at 0.7495 0.3594 0.5158
O ×4 at 0.7528 0.8607 0.5058
O ×2 at 0.5375 0.2500 0.7355
O ×2 at 0.5450 0.7500 0.7196
O ×2 at 0.9746 0.2500 0.7359
O ×2 at 0.9732 0.7500 0.7221
O ×4 at 0.5421 0.5011 0.7426
O ×4 at 0.9806 0.9998 0.7660
O ×4 at 0.7531 0.1069 0.9740
O ×4 at 0.7543 0.6119 0.9719
Volume 272.2 Å³ per formula unit, formation energy -45.11 eV per formula unit

---

LiSr2Zn
Space group P4/mmm (No. 123), 4 atoms in the conventional cell
Cell: a = 5.659 Å, c = 4.033 Å
Sr ×2 at 0.5000 0.0000 0.0000
Li ×1 at 0.5000 0.5000 0.5000
Zn ×1 at 0.0000 0.0000 0.5000
Volume 129.2 Å³ per formula unit, formation energy -0.19 eV per formula unit

---

Al2SiO5
Space group P-1 (No. 2), 32 atoms in the conventional cell
Cell: a = 5.550 Å, b = 7.094 Å, c = 7.820 Å, α = 74.00 °, β = 90.00 °, γ = 78.88 °
Al ×2 at 0.1644 0.8885 0.9171
Al ×2 at 0.6404 0.9004 0.3863
Al ×2 at 0.9504 0.7028 0.6988
Al ×2 at 0.4581 0.6751 0.7041
Si ×2 at 0.1892 0.7088 0.3318
Si ×2 at 0.7066 0.7036 0.0648
O ×2 at 0.7559 0.4985 0.2314
O ×2 at 0.2443 0.4992 0.2745
O ×2 at 0.4655 0.7083 0.9466
O ×2 at 0.4292 0.7171 0.4456
O ×2 at 0.6393 0.8788 0.6309
O ×2 at 0.6665 0.8918 0.1521
O ×2 at 0.8712 0.1090 0.8530
O ×2 at 0.8194 0.1221 0.3154
O ×2 at 0.0457 0.2756 0.5454
O ×2 at 0.0641 0.2838 0.0644
Volume 72.5 Å³ per formula unit, formation energy -27.08 eV per formula unit

---

Mg2TaN3
Space group Cmc2_1 (No. 36), 24 atoms in the conventional cell
Cell: a = 10.128 Å, b = 5.950 Å, c = 5.220 Å
Mg ×8 at 0.1695 0.1613 0.9840
Ta ×4 at 0.5000 0.1684 0.9841
N ×8 at 0.6560 0.6754 0.3861
N ×4 at 0.5000 0.1504 0.3637
Volume 78.6 Å³ per formula unit, formation energy -6.86 eV per formula unit

---

CaBiTaO5
Space group P2_1/c (No. 14), 32 atoms in the conventional cell
Cell: a = 5.729 Å, b = 11.744 Å, c = 8.684 Å, β = 109.93 °
Ca ×4 at 0.4513 0.9016 0.8264
Ta ×4 at 0.8548 0.6222 0.0370
Bi ×4 at 0.9466 0.0885 0.8387
O ×4 at 0.1515 0.0379 0.6515
O ×4 at 0.7243 0.9513 0.6881
O ×4 at 0.8491 0.1947 0.3661
O ×4 at 0.2300 0.5206 0.4887
O ×4 at 0.3420 0.2467 0.5335
Volume 137.3 Å³ per formula unit, formation energy -20.52 eV per formula unit


Relaxed crystal structure (±1.2 kcal/mol per atom)

### Y2AgHg
Space group Fm-3m (No. 225), 16 atoms in the conventional cell
Cell: a = 7.267 Å
Y ×8 at 0.7500 0.2500 0.7500; neighbours 4 Ag at 3.15 Å, 4 Hg at 3.15 Å, 6 Y at 3.63 Å
Ag ×4 at 0.0000 0.5000 0.5000; neighbours 8 Y at 3.15 Å
Hg ×4 at 0.5000 0.0000 0.0000; neighbours 8 Y at 3.15 Å
Volume 95.9 Å³ per formula unit, formation energy -46 kcal/mol